# Relaxed crystal structure (calculated, machine-learned potential, ±0.7 kcal/mol per atom)

### Ca2FeClO8
Space group P-1 (No. 2), 12 atoms in the conventional cell
Cell: a = 4.207 Å, b = 6.078 Å, c = 7.165 Å, α = 95.48 °, β = 103.52 °, γ = 104.86 °
Ca ×2 at 0.4249 0.6908 0.2708
Fe ×1 at 0.0000 0.0000 0.0000
Cl ×1 at 0.0000 0.5000 0.5000
O ×2 at 0.8847 0.7353 0.1142
O ×2 at 0.4561 0.0158 0.0908
O ×2 at 0.1128 0.3170 0.0864
O ×2 at 0.6507 0.9842 0.5418
Volume 169.8 Å³ per formula unit, formation energy -359 kcal/mol